Crystal structures (calculated, machine-learned potential, ±5 kJ/mol per atom)

YbAg2
Space group Imma (No. 74), 12 atoms in the conventional cell
Cell: a = 4.667 Å, b = 7.141 Å, c = 8.099 Å
Yb ×4 at 0.5000 0.2500 0.9561; neighbours 12 Ag at 3.19–3.40 Å, 6 Yb at 3.64–4.67 Å
Ag ×8 at 0.0000 0.4516 0.1629; neighbours 4 Ag at 2.73–2.88 Å, 6 Yb at 3.19–3.40 Å
Volume 67.5 Å³ per formula unit, formation energy -70 kJ/mol

Li5V3F14
Space group Pna2_1 (No. 33), 88 atoms in the conventional cell
Cell: a = 11.118 Å, b = 7.206 Å, c = 12.488 Å
Li ×4 at 0.0392 0.9867 0.9071; neighbours 4 F at 1.93–2.01 Å
Li ×4 at 0.0801 0.7880 0.7045; neighbours 5 F at 1.86–2.17 Å
Li ×4 at 0.0944 0.2544 0.6928; neighbours 4 F at 1.90–2.07 Å
Li ×4 at 0.2152 0.8429 0.0060; neighbours 4 F at 1.79–1.88 Å
Li ×4 at 0.2038 0.8554 0.5137; neighbours 4 F at 1.80–1.91 Å
V ×4 at 0.9967 0.4901 0.5080; neighbours 6 F at 1.86–2.02 Å
V ×4 at 0.1637 0.0158 0.2539; neighbours 6 F at 1.85–2.00 Å
V ×4 at 0.1738 0.5140 0.2621; neighbours 6 F at 1.89–1.98 Å
F ×4 at 0.9899 0.9461 0.2565; neighbours 3 Li at 1.90–2.17 Å, 1 V at 2.00 Å
F ×4 at 0.0780 0.7024 0.5636; neighbours 2 Li at 1.86–1.89 Å, 1 V at 1.91 Å
F ×4 at 0.0715 0.7357 0.9572; neighbours 2 Li at 1.88–1.95 Å, 1 V at 1.90 Å
F ×4 at 0.0564 0.5895 0.1558; neighbours 2 V at 1.94–2.02 Å, 1 Li at 2.07 Å
F ×4 at 0.0575 0.5784 0.3672; neighbours 2 V at 1.90–1.99 Å
F ×4 at 0.1317 0.3369 0.5514; neighbours 2 Li at 1.79–1.91 Å, 1 V at 1.94 Å
F ×4 at 0.1387 0.3677 0.9797; neighbours 1 Li at 1.80 Å, 1 V at 1.86 Å
F ×4 at 0.0936 0.2688 0.2550; neighbours 2 V at 1.98 Å, 1 Li at 2.07 Å
F ×4 at 0.1493 0.0041 0.1046; neighbours 1 Li at 1.84 Å, 1 V at 1.87 Å
F ×4 at 0.1338 0.9978 0.4063; neighbours 2 Li at 1.86–1.93 Å, 1 V at 1.94 Å
F ×4 at 0.1806 0.6062 0.7600; neighbours 1 V at 1.85 Å, 1 Li at 1.86 Å
F ×4 at 0.2126 0.9544 0.6551; neighbours 1 V at 1.89 Å, 2 Li at 1.91–2.00 Å
F ×4 at 0.2158 0.9672 0.8741; neighbours 2 Li at 1.87–2.01 Å, 1 V at 1.89 Å
F ×4 at 0.2423 0.7661 0.2540; neighbours 1 Li at 1.97 Å, 2 V at 1.97–2.00 Å
Volume 250.1 Å³ per formula unit, formation energy -6700 kJ/mol

CaMnP2O7
Space group P-1 (No. 2), 22 atoms in the conventional cell
Cell: a = 6.523 Å, b = 6.578 Å, c = 6.581 Å, α = 66.00 °, β = 87.36 °, γ = 83.17 °
Ca ×2 at 0.8720 0.2639 0.1909; neighbours 8 O at 2.31–3.09 Å
Mn ×2 at 0.6498 0.1042 0.7688; neighbours 6 O at 2.16–2.24 Å
P ×2 at 0.1444 0.2359 0.7391; neighbours 4 O at 1.50–1.58 Å
P ×2 at 0.6319 0.6349 0.6822; neighbours 4 O at 1.51–1.61 Å
O ×2 at 0.7643 0.5969 0.4847; neighbours 2 P at 1.58–1.61 Å
O ×2 at 0.9789 0.1191 0.6865; neighbours 1 P at 1.52 Å, 1 Mn at 2.19 Å, 2 Ca at 2.40–3.09 Å
O ×2 at 0.5808 0.2582 0.4161; neighbours 1 P at 1.52 Å, 1 Mn at 2.17 Å, 1 Ca at 2.35 Å
O ×2 at 0.3687 0.6016 0.1424; neighbours 1 P at 1.51 Å, 1 Mn at 2.23 Å, 1 Ca at 2.54 Å
O ×2 at 0.9351 0.6197 0.1417; neighbours 1 P at 1.50 Å, 2 Ca at 2.31–2.36 Å
O ×2 at 0.6795 0.9451 0.1397; neighbours 1 P at 1.54 Å, 2 Mn at 2.23 Å, 1 Ca at 2.71 Å
O ×2 at 0.2553 0.2100 0.2578; neighbours 1 P at 1.51 Å, 1 Mn at 2.16 Å, 1 Ca at 2.52 Å
Volume 128.1 Å³ per formula unit, formation energy -3010 kJ/mol

KTaF6
Space group P4_2/mcm (No. 132), 16 atoms in the conventional cell
Cell: a = 5.220 Å, c = 9.595 Å
K ×2 at 0.0000 0.0000 0.7500; neighbours 8 F at 2.57–2.99 Å
Ta ×2 at 0.5000 0.5000 0.0000; neighbours 6 F at 1.90 Å
F ×4 at 0.2417 0.2417 0.0000; neighbours 1 Ta at 1.91 Å, 2 K at 2.99 Å
F ×8 at 0.3173 0.6827 0.8611; neighbours 1 Ta at 1.90 Å, 1 K at 2.57 Å
Volume 130.7 Å³ per formula unit, formation energy -2630 kJ/mol

---

Crystal structure (±0.03 eV per atom)

Os3C10O10
Space group P-1 (No. 2), 46 atoms in the conventional cell
Cell: a = 8.117 Å, b = 9.066 Å, c = 11.411 Å, α = 79.87 °, β = 80.20 °, γ = 63.71 °
Os ×2 at 0.1900 0.2201 0.6976; neighbours 4 C at 1.90–1.94 Å, 1 Os at 2.80 Å
Os ×2 at 0.8503 0.2589 0.8335; neighbours 4 C at 1.86–2.23 Å, 1 O at 2.39 Å
Os ×2 at 0.0409 0.9954 0.6960; neighbours 3 C at 1.84–1.93 Å, 1 Os at 2.80 Å
C ×2 at 0.4352 0.0761 0.6420; neighbours 1 O at 1.15 Å, 1 Os at 1.90 Å
C ×2 at 0.2330 0.4098 0.7108; neighbours 1 O at 1.14 Å, 1 Os at 1.93 Å
C ×2 at 0.1149 0.2916 0.5372; neighbours 1 O at 1.14 Å, 1 Os at 1.94 Å
C ×2 at 0.1461 0.1578 0.8652; neighbours 1 O at 1.19 Å, 2 Os at 1.92–2.23 Å
C ×2 at 0.6574 0.1887 0.8964; neighbours 1 O at 1.14 Å, 1 Os at 1.93 Å
C ×2 at 0.7760 0.4427 0.9275; neighbours 1 O at 1.14 Å, 1 Os at 1.95 Å
C ×2 at 0.7297 0.3996 0.7050; neighbours 1 O at 1.15 Å, 1 Os at 1.86 Å
C ×2 at 0.8818 0.8873 0.7624; neighbours 1 O at 1.14 Å, 1 Os at 1.93 Å
C ×2 at 0.2351 0.8465 0.7797; neighbours 1 O at 1.15 Å, 1 Os at 1.84 Å
C ×2 at 0.1524 0.8814 0.5591; neighbours 1 O at 1.16 Å, 1 Os at 1.89 Å
O ×2 at 0.5811 0.9822 0.6125; neighbours 1 C at 1.15 Å
O ×2 at 0.2596 0.5211 0.7190; neighbours 1 C at 1.14 Å
O ×2 at 0.0675 0.3332 0.4433; neighbours 1 C at 1.14 Å
O ×2 at 0.0892 0.1207 0.9635; neighbours 1 C at 1.19 Å, 1 Os at 2.39 Å
O ×2 at 0.5440 0.1445 0.9288; neighbours 1 C at 1.14 Å
O ×2 at 0.7366 0.5450 0.9865; neighbours 1 C at 1.14 Å
O ×2 at 0.6543 0.4913 0.6277; neighbours 1 C at 1.15 Å
O ×2 at 0.8045 0.8108 0.8095; neighbours 1 C at 1.14 Å
O ×2 at 0.3549 0.7532 0.8330; neighbours 1 C at 1.15 Å
O ×2 at 0.1948 0.8279 0.4678; neighbours 1 C at 1.16 Å
Volume 368.5 Å³ per formula unit, formation energy -13.39 eV per formula unit